## MgSe with selenides of the lanthanides (calculated, from a machine-learned potential, ±0.2 eV)

| element | reaction | reaction energy per formula unit formed (eV) |
| --- | --- | --- |
| Nd | Nd2Se3 + MgSe → MgNd2Se4 | 0.31 |
| Pm | Pm2Se3 + MgSe → MgPm2Se4 | 0.27 |
| Sm | Sm2Se3 + MgSe → MgSm2Se4 | 0.27 |
| Tb | Tb2Se3 + MgSe → MgTb2Se4 | 0.17 |
| Dy | Dy2Se3 + MgSe → MgDy2Se4 | 0.08 |
| Ho | Ho2Se3 + MgSe → MgHo2Se4 | −0.03 |
| Er | Er2Se3 + MgSe → MgEr2Se4 | −0.05 |
| Tm | Tm2Se3 + MgSe → MgTm2Se4 | −0.07 |
| Yb | Yb2Se3 + MgSe → MgYb2Se4 | −0.06 |
| Lu | Lu2Se3 + MgSe → MgLu2Se4 | −0.06 |